Crystal structures (computed, ±5 kJ/mol per atom)

Ba3Ce
Space group I4/mmm (No. 139), 8 atoms in the conventional cell
Cell: a = 5.989 Å, c = 11.715 Å
Ba ×4 at 0.5000 0.0000 0.7500; neighbours 4 Ce at 4.19 Å, 8 Ba at 4.19–4.23 Å
Ba ×2 at 0.5000 0.5000 0.0000; neighbours 8 Ba at 4.19 Å, 4 Ce at 4.23 Å
Ce ×2 at 0.0000 0.0000 0.0000; neighbours 12 Ba at 4.19–4.23 Å
Volume 210.1 Å³ per formula unit, formation energy 84 kJ/mol

BaCe3
Space group P6_3/mmc (No. 194), 8 atoms in the conventional cell
Cell: a = 7.673 Å, c = 6.051 Å
Ba ×2 at 0.6667 0.3333 0.2500; neighbours 12 Ce at 3.81–3.84 Å, 6 Ba at 5.36 Å
Ce ×6 at 0.3172 0.1586 0.7500; neighbours 8 Ce at 3.65–4.02 Å, 4 Ba at 3.81–3.84 Å
Volume 154.3 Å³ per formula unit, formation energy 83 kJ/mol

Crystal structures (±0.05 eV per atom)

Ba3Ce
Space group P6_3/mmc (No. 194), 8 atoms in the conventional cell
Cell: a = 8.433 Å, c = 6.795 Å
Ba ×6 at 0.3432 0.1716 0.7500; neighbours 8 Ba at 4.09–4.34 Å, 4 Ce at 4.14–4.22 Å
Ce ×2 at 0.6667 0.3333 0.2500; neighbours 12 Ba at 4.14–4.22 Å
Volume 209.3 Å³ per formula unit, formation energy 0.82 eV per formula unit
Same arrangement of atoms: Ti3In, CrTl3, Mg3Sc, Ba3La

BaCoCe2S5
Space group I4/mcm (No. 140), 36 atoms in the conventional cell
Cell: a = 7.829 Å, c = 13.516 Å
Ba ×4 at 0.0000 0.0000 0.2500; neighbours 10 S at 3.36–3.38 Å
Ce ×8 at 0.1617 0.3383 0.0000; neighbours 8 S at 2.79–3.05 Å
Co ×4 at 0.0000 0.5000 0.2500; neighbours 4 S at 2.26 Å
S ×16 at 0.8511 0.3511 0.1356; neighbours 1 Co at 2.26 Å, 3 Ce at 2.79–3.05 Å, 2 Ba at 3.36 Å
S ×4 at 0.0000 0.0000 0.5000; neighbours 4 Ce at 2.94 Å, 2 Ba at 3.38 Å
Volume 207.1 Å³ per formula unit, formation energy -18.41 eV per formula unit
Same arrangement of atoms: BaZnLa2S5, BaZnNd2S5, BaCoPr2S5, BaZnLa2O5